# Crystal structure (calculated, from a machine-learned potential, ±0.03 eV per atom)

Tl2N8S7
Space group Pnma (No. 62), 68 atoms in the conventional cell
Cell: a = 11.330 Å, b = 9.119 Å, c = 11.639 Å
Tl ×8 at 0.2210 0.9583 0.4455
S ×4 at 0.0361 0.2500 0.7834
S ×4 at 0.0405 0.2500 0.5367
S ×4 at 0.2588 0.2500 0.6632
S ×4 at 0.6536 0.2500 0.3006
S ×4 at 0.4490 0.2500 0.4335
S ×8 at 0.4562 0.1022 0.2274
N ×4 at 0.1837 0.2500 0.5434
N ×4 at 0.9730 0.2500 0.6594
N ×4 at 0.1784 0.2500 0.7790
N ×4 at 0.5936 0.2500 0.4293
N ×8 at 0.4008 0.1103 0.3551
N ×8 at 0.5986 0.1096 0.2276
Volume 300.6 Å³ per formula unit, formation energy 10.26 eV per formula unit


# Crystal structures (±1.2 kcal/mol per atom)

### PmZnHg2
Space group Fm-3m (No. 225), 16 atoms in the conventional cell
Cell: a = 7.034 Å
Pm ×4 at 0.0000 0.0000 0.0000; neighbours 8 Hg at 3.05 Å, 6 Zn at 3.52 Å, 12 Pm at 4.97 Å
Zn ×4 at 0.0000 0.0000 0.5000; neighbours 8 Hg at 3.05 Å, 6 Pm at 3.52 Å
Hg ×8 at 0.7500 0.2500 0.2500; neighbours 4 Zn at 3.05 Å, 4 Pm at 3.05 Å
Volume 87.0 Å³ per formula unit, formation energy -43 kcal/mol

### YZr3F15
Space group P-1 (No. 2), 76 atoms in the conventional cell
Cell: a = 8.041 Å, b = 8.044 Å, c = 16.098 Å, α = 100.02 °, β = 100.13 °, γ = 100.05 °
Y ×2 at 0.8236 0.6770 0.1257; neighbours 8 F at 2.21–2.31 Å
Y ×2 at 0.3191 0.7515 0.5882; neighbours 8 F at 2.21–2.28 Å
Zr ×2 at 0.3245 0.7519 0.0876; neighbours 8 F at 2.02–2.27 Å
Zr ×2 at 0.2543 0.8233 0.3377; neighbours 8 F at 2.02–2.25 Å
Zr ×2 at 0.7538 0.7491 0.3767; neighbours 6 F at 1.99–2.03 Å
Zr ×2 at 0.2467 0.8238 0.8390; neighbours 8 F at 2.01–2.25 Å
Zr ×2 at 0.8200 0.6754 0.6258; neighbours 8 F at 2.02–2.23 Å
Zr ×2 at 0.7469 0.7484 0.8747; neighbours 6 F at 1.98–2.02 Å
F ×2 at 0.2289 0.9944 0.1147; neighbours 2 Zr at 2.02–2.22 Å
F ×2 at 0.5368 0.9640 0.1197; neighbours 2 Zr at 2.11–2.13 Å
F ×2 at 0.8517 0.9624 0.1611; neighbours 1 Zr at 2.01 Å, 1 Y at 2.23 Å
F ×2 at 0.2104 0.9959 0.6084; neighbours 1 Zr at 1.99 Å, 1 Y at 2.28 Å
F ×2 at 0.3518 0.8114 0.2213; neighbours 2 Zr at 2.09–2.15 Å
F ×2 at 0.0488 0.7572 0.2368; neighbours 1 Zr at 2.02 Å, 1 Y at 2.22 Å
F ×2 at 0.5417 0.9742 0.6342; neighbours 1 Zr at 2.02 Å, 1 Y at 2.22 Å
F ×2 at 0.0649 0.6889 0.0746; neighbours 1 Zr at 2.03 Å, 1 Y at 2.23 Å
F ×2 at 0.7743 0.7841 0.0016; neighbours 1 Zr at 1.98 Å, 1 Y at 2.31 Å
F ×2 at 0.0122 0.7736 0.3892; neighbours 2 Zr at 2.02–2.25 Å
F ×2 at 0.3196 0.8557 0.4675; neighbours 1 Zr at 2.02 Å, 1 Y at 2.25 Å
F ×2 at 0.8445 0.9462 0.6568; neighbours 2 Zr at 2.11–2.14 Å
F ×2 at 0.5393 0.6518 0.0917; neighbours 1 Zr at 2.02 Å, 1 Y at 2.22 Å
F ×2 at 0.7208 0.7266 0.2497; neighbours 1 Zr at 1.99 Å, 1 Y at 2.29 Å
F ×2 at 0.4938 0.7212 0.3606; neighbours 2 Zr at 2.03–2.22 Å
F ×2 at 0.3437 0.8252 0.7324; neighbours 1 Zr at 2.01 Å, 1 Y at 2.26 Å
F ×2 at 0.0294 0.7479 0.7324; neighbours 2 Zr at 2.10–2.14 Å
F ×2 at 0.0359 0.6803 0.5768; neighbours 1 Zr at 2.03 Å, 1 Y at 2.22 Å
F ×2 at 0.7719 0.7761 0.5050; neighbours 2 Zr at 2.02–2.23 Å
F ×2 at 0.0048 0.7768 0.8894; neighbours 2 Zr at 2.01–2.23 Å
F ×2 at 0.3126 0.8511 0.9739; neighbours 2 Zr at 2.11 Å
F ×2 at 0.2742 0.5067 0.1393; neighbours 2 Zr at 2.00–2.27 Å
F ×2 at 0.1889 0.5524 0.3236; neighbours 2 Zr at 2.11 Å
F ×2 at 0.5608 0.6502 0.5936; neighbours 1 Zr at 2.02 Å, 1 Y at 2.23 Å
F ×2 at 0.7200 0.7244 0.7462; neighbours 2 Zr at 2.01–2.22 Å
F ×2 at 0.4900 0.7224 0.8638; neighbours 2 Zr at 2.01–2.25 Å
F ×2 at 0.7465 0.4540 0.0147; neighbours 1 Zr at 2.04 Å, 1 Y at 2.21 Å
F ×2 at 0.2488 0.5317 0.4759; neighbours 1 Zr at 2.04 Å, 1 Y at 2.21 Å
F ×2 at 0.8199 0.4356 0.1766; neighbours 1 Zr at 2.02 Å, 1 Y at 2.23 Å
F ×2 at 0.7284 0.4943 0.3591; neighbours 1 Zr at 1.99 Å, 1 Y at 2.28 Å
Volume 246.7 Å³ per formula unit, formation energy -1790 kcal/mol

### ZnPrFe2O6
Space group Pmn2_1 (No. 31), 20 atoms in the conventional cell
Cell: a = 7.592 Å, b = 5.365 Å, c = 5.227 Å
Pr ×2 at 0.5000 0.7036 0.0104; neighbours 12 O at 2.30–3.30 Å
Zn ×2 at 0.5000 0.2138 0.4914; neighbours 4 O at 2.03–2.27 Å
Fe ×4 at 0.7497 0.2428 0.0002; neighbours 6 O at 1.90–2.01 Å
O ×2 at 0.0000 0.2005 0.0783; neighbours 2 Fe at 1.96 Å, 1 Zn at 2.27 Å, 2 Pr at 2.32–3.01 Å
O ×4 at 0.7007 0.9612 0.2085; neighbours 2 Fe at 1.90 Å, 2 Pr at 2.30–3.30 Å
O ×4 at 0.3077 0.4403 0.3141; neighbours 2 Fe at 2.00 Å, 1 Zn at 2.11 Å, 2 Pr at 2.58–2.67 Å
O ×2 at 0.0000 0.7245 0.3743; neighbours 2 Fe at 2.01 Å, 1 Zn at 2.03 Å, 2 Pr at 2.40–3.15 Å
Volume 106.5 Å³ per formula unit, formation energy -485 kcal/mol